Mixtures of solids and their lowest-energy products at 0 K (computed, from a machine-learned potential)

SbF5 + CF4: no products of lower energy found
PbS + Rb2S: no products of lower energy found

Sb3O2F5 polymorphs (±6 kJ/mol)

1) P2_1/c, 160.5 Å³ per formula unit, energy above the lowest 22.3 kJ/mol; a = 7.258 Å, b = 4.711 Å, c = 18.916 Å, β = 97.0 °
   Sb: 1 to 2 F at 1.94–2.02 Å, 1 to 3 O at 2.00–2.33 Å
   O: 3 Sb at 2.00–2.33 Å
   F: 1 Sb at 1.94–2.02 Å
2) P2/c, 165.9 Å³ per formula unit, energy above the lowest 0.0 kJ/mol; a = 13.109 Å, b = 5.895 Å, c = 8.991 Å, β = 107.3 °
   Sb: 0 to 4 F at 1.93–2.30 Å, 0 to 4 O at 1.96–2.26 Å
   O: 3 Sb at 1.96–2.26 Å
   F: 1 to 2 Sb at 1.93–2.30 Å

MgSbF5 polymorphs (±5 kJ/mol)

a) Cc, 104.7 Å³ per formula unit, relative energy 36.5 kJ/mol
   Mg: 5 F at 1.89–1.98 Å
   Sb: 5 F at 1.96–2.09 Å
   F: 1 Sb at 1.96 Å, 1 Mg at 1.98 Å
   F: 1 Mg at 1.92 Å, 1 Sb at 2.05 Å
   F: 1 Mg at 1.94 Å, 1 Sb at 2.09 Å
   F: 1 Mg at 1.89 Å, 1 Sb at 2.06 Å
   F: 1 Mg at 1.94 Å, 1 Sb at 2.08 Å

b) P2_1/c, 94.4 Å³ per formula unit, relative energy 0.0 kJ/mol
   Mg: 6 F at 1.95–2.08 Å
   Sb: 5 F at 1.98–2.31 Å
   F: 1 Mg at 1.95 Å, 1 Sb at 2.09 Å
   F: 2 Mg at 2.01 Å, 1 Sb at 2.31 Å
   F: 1 Mg at 1.96 Å, 1 Sb at 1.99 Å
   F: 1 Mg at 1.96 Å, 1 Sb at 2.17 Å
   F: 1 Sb at 1.98 Å, 1 Mg at 2.08 Å

Mixtures of solids and their lowest-energy products at 0 K

SbF3 + Ru: no products of lower energy found
BaS + Gd: no products of lower energy found
YI3 + RbI: no products of lower energy found
SnI2 + HfI4: no products of lower energy found
K2S + PbS2 → 2 KS + PbS   -79 ± 13 kJ/mol
FeSe + 2 K → Fe + K2Se   -314 ± 15 kJ/mol
4 TaF5 + 5 Th → 4 Ta + 5 ThF4   -2878 ± 60 kJ/mol
KCl + Li: no products of lower energy found
WBr4 + 2 TlBr3 → 2 TlBr2 + WBr6   -37 ± 9 kJ/mol
BaBr2 + 2 K → Ba + 2 KBr   -26 ± 10 kJ/mol